# Relaxed crystal structure (calculated, ±0.05 eV per atom)

CaCr2N2
Space group Amm2 (No. 38), 10 atoms in the conventional cell
Cell: a = 3.234 Å, b = 3.403 Å, c = 11.241 Å
Ca ×2 at 0.0000 0.5000 0.9851; neighbours 6 N at 2.39–2.68 Å
Cr ×2 at 0.5000 0.5000 0.7456; neighbours 4 N at 2.07–2.20 Å, 4 Cr at 2.35 Å
Cr ×2 at 0.0000 0.0000 0.7550; neighbours 4 N at 2.06 Å, 4 Cr at 2.35 Å
N ×2 at 0.5000 0.0000 0.8692; neighbours 4 Cr at 2.06–2.20 Å, 4 Ca at 2.68 Å
N ×2 at 0.5000 0.0000 0.6411; neighbours 4 Cr at 2.06 Å, 2 Ca at 2.39 Å
Volume 61.9 Å³ per formula unit, formation energy -2.15 eV per formula unit